Crystal structures (computed, from a machine-learned potential, ±5 kJ/mol per atom)

CaAl2H12C2O14
Space group P-1 (No. 2), 62 atoms in the conventional cell
Cell: a = 5.635 Å, b = 6.441 Å, c = 14.422 Å, α = 82.30 °, β = 84.20 °, γ = 85.88 °
Ca ×2 at 0.6887 0.8933 0.3946; neighbours 8 O at 2.37–2.56 Å
Al ×2 at 0.5541 0.8044 0.7990; neighbours 6 O at 1.88–1.95 Å
Al ×2 at 0.0513 0.8021 0.7990; neighbours 6 O at 1.84–1.93 Å
H ×2 at 0.7652 0.0701 0.8641; neighbours 1 O at 0.98 Å
H ×2 at 0.8155 0.2109 0.4927; neighbours 1 O at 0.98 Å
H ×2 at 0.5938 0.3236 0.4500; neighbours 1 O at 0.98 Å
H ×2 at 0.7183 0.8955 0.1812; neighbours 1 O at 0.98 Å
H ×2 at 0.5977 0.4965 0.3128; neighbours 1 O at 0.99 Å
H ×2 at 0.3730 0.5913 0.3684; neighbours 1 O at 0.97 Å
H ×2 at 0.0620 0.5800 0.2917; neighbours 1 O at 0.97 Å
H ×2 at 0.1325 0.8070 0.2795; neighbours 1 O at 0.99 Å
H ×2 at 0.3557 0.2495 0.9567; neighbours 1 O at 0.97 Å
H ×2 at 0.0932 0.2678 0.9290; neighbours 1 O at 0.98 Å
H ×2 at 0.8004 0.5001 0.8605; neighbours 1 O at 0.98 Å
H ×2 at 0.3141 0.4918 0.8294; neighbours 1 O at 0.98 Å
C ×2 at 0.8435 0.8286 0.6203; neighbours 3 O at 1.26–1.30 Å
C ×2 at 0.2586 0.7598 0.9727; neighbours 3 O at 1.26–1.29 Å
O ×2 at 0.8735 0.7972 0.5355; neighbours 1 C at 1.26 Å, 1 Ca at 2.37 Å
O ×2 at 0.6325 0.8502 0.6632; neighbours 1 C at 1.29 Å, 1 Al at 1.95 Å, 1 Ca at 2.49 Å
O ×2 at 0.0286 0.8430 0.6654; neighbours 1 C at 1.30 Å, 1 Al at 1.93 Å, 1 Ca at 2.43 Å
O ×2 at 0.0731 0.7716 0.9266; neighbours 1 C at 1.29 Å, 1 Al at 1.84 Å
O ×2 at 0.4713 0.7737 0.9300; neighbours 1 C at 1.29 Å, 1 Al at 1.89 Å
O ×2 at 0.2301 0.7349 0.0615; neighbours 1 C at 1.26 Å
O ×2 at 0.8161 0.6073 0.8060; neighbours 1 H at 0.98 Å, 2 Al at 1.88 Å
O ×2 at 0.7845 0.9968 0.8084; neighbours 1 H at 0.98 Å, 2 Al at 1.88 Å
O ×2 at 0.7063 0.9999 0.2254; neighbours 1 H at 0.98 Å, 2 Al at 1.89–1.91 Å, 1 Ca at 2.44 Å
O ×2 at 0.3236 0.6166 0.7820; neighbours 1 H at 0.98 Å, 2 Al at 1.89 Å
O ×2 at 0.6433 0.1984 0.4913; neighbours 2 H at 0.98 Å, 2 Ca at 2.42–2.54 Å
O ×2 at 0.5451 0.5663 0.3693; neighbours 2 H at 0.97–0.99 Å, 1 Ca at 2.39 Å
O ×2 at 0.0660 0.6972 0.3275; neighbours 2 H at 0.97 Å, 1 Ca at 2.56 Å
O ×2 at 0.2605 0.2707 0.9031; neighbours 2 H at 0.97 Å
Volume 257.6 Å³ per formula unit, formation energy -5340 kJ/mol

NaCu3O2
Space group Pbca (No. 61), 48 atoms in the conventional cell
Cell: a = 7.258 Å, b = 13.120 Å, c = 7.615 Å
Na ×8 at 0.9138 0.9227 0.3656; neighbours 4 O at 2.27–2.68 Å
Cu ×8 at 0.8573 0.8933 0.9989; neighbours 2 O at 1.83–1.86 Å, 1 Cu at 2.44 Å
Cu ×8 at 0.1397 0.8878 0.8264; neighbours 2 O at 1.85–1.87 Å, 1 Cu at 2.44 Å
Cu ×8 at 0.1076 0.7558 0.5773; neighbours 2 O at 1.84–1.86 Å
O ×8 at 0.1024 0.8842 0.0698; neighbours 3 Cu at 1.84–1.87 Å, 2 Na at 2.37–2.68 Å
O ×8 at 0.1206 0.8974 0.5847; neighbours 3 Cu at 1.83–1.86 Å, 2 Na at 2.27–2.40 Å
Volume 90.6 Å³ per formula unit, formation energy -491 kJ/mol

YPtZn2
Space group C2/m (No. 12), 8 atoms in the conventional cell
Cell: a = 8.147 Å, b = 4.009 Å, c = 4.867 Å, β = 114.09 °
Y ×2 at 0.5000 0.5000 0.5000; neighbours 8 Zn at 2.92–2.99 Å, 6 Pt at 3.15–3.80 Å, 6 Y at 4.01–4.54 Å
Zn ×4 at 0.2254 0.0000 0.1625; neighbours 3 Pt at 2.61–2.66 Å, 2 Zn at 2.68 Å, 4 Y at 2.92–2.99 Å
Pt ×2 at 0.0000 0.5000 0.0000; neighbours 6 Zn at 2.61–2.66 Å, 6 Y at 3.15–3.80 Å
Volume 72.6 Å³ per formula unit, formation energy -225 kJ/mol

LaRh3C
Space group Pm-3m (No. 221), 5 atoms in the conventional cell
Cell: a = 4.213 Å
La ×1 at 0.0000 0.0000 0.0000; neighbours 12 Rh at 2.98 Å, 6 La at 4.21 Å
Rh ×3 at 0.0000 0.5000 0.5000; neighbours 2 C at 2.11 Å, 8 Rh at 2.98 Å, 4 La at 2.98 Å
C ×1 at 0.5000 0.5000 0.5000; neighbours 6 Rh at 2.11 Å
Volume 74.8 Å³ per formula unit, formation energy -175 kJ/mol

TbP
Space group Fm-3m (No. 225), 8 atoms in the conventional cell
Cell: a = 5.657 Å
Tb ×4 at 0.0000 0.0000 0.0000; neighbours 6 P at 2.83 Å, 12 Tb at 4.00 Å
P ×4 at 0.5000 0.0000 0.0000; neighbours 6 Tb at 2.83 Å
Volume 45.3 Å³ per formula unit, formation energy -347 kJ/mol

LiWP2O7
Space group P2_1/c (No. 14), 44 atoms in the conventional cell
Cell: a = 6.975 Å, b = 8.465 Å, c = 9.847 Å, β = 111.72 °
Li ×4 at 0.1727 0.6408 0.7542; neighbours 4 O at 1.95–2.04 Å
P ×4 at 0.3806 0.7121 0.5557; neighbours 4 O at 1.51–1.60 Å
P ×4 at 0.2125 0.3187 0.9417; neighbours 4 O at 1.50–1.60 Å
W ×4 at 0.2217 0.9985 0.7468; neighbours 6 O at 2.09–2.14 Å
O ×4 at 0.4709 0.5610 0.6349; neighbours 1 P at 1.51 Å, 1 W at 2.09 Å
O ×4 at 0.2637 0.7992 0.6344; neighbours 1 P at 1.51 Å, 1 Li at 2.04 Å, 1 W at 2.10 Å
O ×4 at 0.4421 0.3318 0.9435; neighbours 2 P at 1.60 Å
O ×4 at 0.2195 0.1746 0.5956; neighbours 1 P at 1.50 Å, 1 W at 2.10 Å
O ×4 at 0.2436 0.8145 0.8973; neighbours 1 P at 1.51 Å, 1 Li at 1.97 Å, 1 W at 2.12 Å
O ×4 at 0.1247 0.1636 0.8670; neighbours 1 P at 1.52 Å, 1 Li at 1.98 Å, 1 W at 2.10 Å
O ×4 at 0.8963 0.9603 0.6503; neighbours 1 P at 1.52 Å, 1 Li at 1.95 Å, 1 W at 2.14 Å
Volume 135.0 Å³ per formula unit, formation energy -2389 kJ/mol

Crystal structures (±0.05 eV/atom)

ErRh4B4
Space group P4_2/nmc (No. 137), 18 atoms in the conventional cell, origin choice 2
Cell: a = 5.281 Å, c = 7.366 Å
Er ×2 at 0.7500 0.2500 0.2500
B ×8 at 0.4203 0.2500 0.8984
Rh ×8 at 0.9989 0.2500 0.6040
Volume 102.7 Å³ per formula unit, formation energy -0.580 eV/atom
Same arrangement of atoms: HoCo4B4, YCo4B4, YRe4B4, LuRh4B4

SmH3
Space group Fm-3m (No. 225), 16 atoms in the conventional cell
Cell: a = 5.242 Å
Sm ×4 at 0.0000 0.0000 0.0000
H ×8 at 0.7500 0.2500 0.7500
H ×4 at 0.5000 0.0000 0.0000
Volume 36.0 Å³ per formula unit, formation energy -0.595 eV/atom
Same arrangement of atoms: Li3Yb